Crystal structure (calculated, ±0.7 kcal/mol per atom)

Li2CrFe3O8
Space group P2_1 (No. 4), 56 atoms in the conventional cell
Cell: a = 8.232 Å, b = 8.249 Å, c = 8.275 Å, β = 90.34 °
Li ×2 at 0.7505 0.0004 0.9992; neighbours 4 O at 1.93–2.01 Å
Li ×2 at 0.4998 0.2497 0.2505; neighbours 4 O at 1.93–2.01 Å
Li ×2 at 0.9996 0.2477 0.7517; neighbours 4 O at 1.93–1.97 Å
Li ×2 at 0.7482 0.5026 0.4996; neighbours 4 O at 1.93–1.97 Å
Cr ×2 at 0.8743 0.1241 0.3737; neighbours 6 O at 1.84–1.96 Å
Cr ×2 at 0.6225 0.3756 0.8751; neighbours 6 O at 1.87–1.96 Å
Fe ×2 at 0.6291 0.1276 0.6291; neighbours 6 O at 1.97–2.07 Å
Fe ×2 at 0.3775 0.1229 0.8753; neighbours 6 O at 1.98–2.04 Å
Fe ×2 at 0.1301 0.1245 0.1272; neighbours 6 O at 1.96–2.08 Å
Fe ×2 at 0.3772 0.3707 0.6239; neighbours 6 O at 1.97–2.06 Å
Fe ×2 at 0.1195 0.3748 0.3799; neighbours 6 O at 1.87 Å
Fe ×2 at 0.8719 0.3786 0.1244; neighbours 6 O at 1.98–2.07 Å
O ×2 at 0.6518 0.1180 0.3860; neighbours 1 Cr at 1.84 Å, 1 Li at 2.00 Å, 2 Fe at 2.02–2.06 Å
O ×2 at 0.8782 0.1023 0.6077; neighbours 2 Fe at 1.88–2.07 Å, 1 Cr at 1.95 Å, 1 Li at 1.96 Å
O ×2 at 0.1367 0.1187 0.8908; neighbours 1 Li at 1.93 Å, 3 Fe at 1.96–1.99 Å
O ×2 at 0.6238 0.1477 0.8681; neighbours 1 Cr at 1.88 Å, 1 Li at 1.93 Å, 2 Fe at 1.99–2.04 Å
O ×2 at 0.3702 0.1034 0.1203; neighbours 1 Cr at 1.88 Å, 1 Li at 1.93 Å, 2 Fe at 1.99–2.03 Å
O ×2 at 0.3905 0.1324 0.6369; neighbours 1 Li at 1.93 Å, 3 Fe at 1.97 Å
O ×2 at 0.1092 0.1474 0.3762; neighbours 2 Fe at 1.88–2.08 Å, 1 Cr at 1.94 Å, 1 Li at 1.96 Å
O ×2 at 0.8863 0.1302 0.1517; neighbours 1 Cr at 1.84 Å, 1 Li at 1.99 Å, 2 Fe at 2.02–2.07 Å
O ×2 at 0.6173 0.3674 0.6388; neighbours 1 Li at 1.94 Å, 1 Cr at 1.96 Å, 2 Fe at 1.98 Å
O ×2 at 0.3951 0.3684 0.8665; neighbours 1 Cr at 1.87 Å, 1 Li at 1.97 Å, 2 Fe at 2.01–2.03 Å
O ×2 at 0.1152 0.3672 0.1533; neighbours 3 Fe at 1.88–2.02 Å, 1 Li at 2.01 Å
O ×2 at 0.1278 0.3876 0.6070; neighbours 2 Fe at 1.88–2.06 Å, 1 Cr at 1.96 Å, 1 Li at 1.97 Å
O ×2 at 0.8919 0.3611 0.3715; neighbours 2 Fe at 1.88–2.06 Å, 1 Cr at 1.96 Å, 1 Li at 1.97 Å
O ×2 at 0.3467 0.3834 0.3837; neighbours 3 Fe at 1.87–2.03 Å, 1 Li at 2.01 Å
O ×2 at 0.6322 0.3835 0.1102; neighbours 1 Li at 1.94 Å, 1 Cr at 1.95 Å, 2 Fe at 1.98 Å
O ×2 at 0.8559 0.3822 0.8831; neighbours 1 Cr at 1.92 Å, 1 Li at 1.96 Å, 2 Fe at 2.00 Å
Volume 140.5 Å³ per formula unit, formation energy -588 kcal/mol

* * *

Crystal structures

### Li3CrFe3O8
Space group Cc (No. 9), 60 atoms in the conventional cell
Cell: a = 5.786 Å, b = 9.994 Å, c = 9.384 Å, β = 90.43 °
Li ×4 at 0.2649 0.9112 0.0580; neighbours 6 O at 1.94–2.22 Å
Li ×4 at 0.7357 0.9138 0.0568; neighbours 6 O at 1.94–2.25 Å
Li ×4 at 0.4964 0.6757 0.0575; neighbours 6 O at 1.95–2.26 Å
Cr ×4 at 0.4971 0.8322 0.5091; neighbours 6 O at 1.87–2.00 Å
Fe ×4 at 0.2546 0.9143 0.7856; neighbours 6 O at 1.97–2.05 Å
Fe ×4 at 0.7463 0.9166 0.7873; neighbours 6 O at 1.98–2.06 Å
Fe ×4 at 0.4968 0.6682 0.7869; neighbours 6 O at 1.98–2.07 Å
O ×4 at 0.2578 0.9161 0.4092; neighbours 1 Cr at 1.87 Å, 2 Fe at 2.05–2.07 Å, 2 Li at 2.22–2.26 Å
O ×4 at 0.5000 0.9801 0.6505; neighbours 2 Li at 1.94 Å, 1 Cr at 1.99 Å, 2 Fe at 2.01 Å
O ×4 at 0.5013 0.8329 0.9051; neighbours 3 Fe at 1.98 Å, 3 Li at 2.12–2.14 Å
O ×4 at 0.2755 0.7581 0.6507; neighbours 2 Li at 1.94 Å, 1 Cr at 2.00 Å, 2 Fe at 2.01 Å
O ×4 at 0.7501 0.9167 0.4079; neighbours 1 Cr at 1.94 Å, 2 Fe at 2.01 Å, 2 Li at 2.20 Å
O ×4 at 0.7193 0.7599 0.6517; neighbours 2 Li at 1.94 Å, 1 Cr at 1.98 Å, 2 Fe at 2.02 Å
O ×4 at 0.5032 0.6705 0.4096; neighbours 1 Cr at 1.87 Å, 2 Fe at 2.05 Å, 2 Li at 2.21–2.25 Å
O ×4 at 0.0011 0.9991 0.6780; neighbours 3 Fe at 1.97–1.98 Å, 3 Li at 2.08–2.10 Å
Volume 135.7 Å³ per formula unit, formation energy −667 kcal/mol

---

### Li3Cr10Fe5O24
Space group Cm (No. 8), 84 atoms in the conventional cell
Cell: a = 10.126 Å, b = 5.842 Å, c = 14.320 Å, β = 90.01 °
Li ×2 at 0.6669 0.0000 0.0842; neighbours 4 O at 1.94–1.96 Å
Li ×2 at 0.8331 0.5000 0.4170; neighbours 4 O at 1.96 Å
Li ×2 at 0.5003 0.5000 0.7490; neighbours 4 O at 1.95–1.96 Å
Cr ×2 at 0.6703 0.5000 0.2083; neighbours 6 O at 1.95–2.03 Å
Cr ×4 at 0.9148 0.2556 0.2081; neighbours 6 O at 1.95–2.03 Å
Cr ×4 at 0.5811 0.7444 0.5405; neighbours 6 O at 1.95–2.03 Å
Cr ×2 at 0.8370 0.0000 0.5403; neighbours 6 O at 1.95–2.03 Å
Cr ×2 at 0.6671 0.0000 0.7104; neighbours 6 O at 1.94–2.03 Å
Cr ×2 at 0.9999 0.0000 0.3783; neighbours 6 O at 1.95–2.02 Å
Cr ×4 at 0.7482 0.7556 0.8734; neighbours 6 O at 1.95–2.03 Å
Fe ×2 at 0.8325 0.5000 0.0460; neighbours 6 O at 1.97–2.06 Å
Fe ×2 at 0.6667 0.0000 0.3332; neighbours 4 O at 1.90 Å
Fe ×2 at 0.9990 0.0000 0.9998; neighbours 4 O at 1.89–1.91 Å
Fe ×2 at 0.5057 0.0000 0.8731; neighbours 6 O at 1.97–2.06 Å
Fe ×2 at 0.8326 0.5000 0.6662; neighbours 4 O at 1.89 Å
O ×4 at 0.5779 0.2660 0.2898; neighbours 1 Fe at 1.90 Å, 3 Cr at 2.02 Å
O ×4 at 0.7566 0.2704 0.1311; neighbours 1 Li at 1.94 Å, 2 Cr at 1.95 Å, 1 Fe at 1.97 Å
O ×2 at 0.6508 0.5000 0.4624; neighbours 3 Cr at 1.95 Å, 1 Li at 1.96 Å
O ×2 at 0.8333 0.5000 0.2805; neighbours 3 Cr at 1.95 Å, 1 Li at 1.96 Å
O ×2 at 0.9861 0.5000 0.1307; neighbours 2 Cr at 1.95 Å, 1 Li at 1.95 Å, 1 Fe at 1.97 Å
O ×2 at 0.6664 0.0000 0.4659; neighbours 1 Fe at 1.90 Å, 3 Cr at 2.03 Å
O ×2 at 0.5102 0.0000 0.6222; neighbours 1 Fe at 1.91 Å, 3 Cr at 2.03 Å
O ×2 at 0.5000 0.5000 0.1334; neighbours 1 Fe at 1.91 Å, 3 Cr at 2.03 Å
O ×2 at 0.8441 0.0000 0.2898; neighbours 1 Fe at 1.90 Å, 3 Cr at 2.02 Å
O ×4 at 0.7447 0.7659 0.6216; neighbours 1 Fe at 1.90 Å, 3 Cr at 2.03 Å
O ×4 at 0.5929 0.7705 0.7936; neighbours 2 Cr at 1.94 Å, 1 Li at 1.95 Å, 1 Fe at 1.97 Å
O ×4 at 0.9244 0.2266 0.4623; neighbours 3 Cr at 1.95 Å, 1 Li at 1.96 Å
O ×2 at 0.8177 0.0000 0.7950; neighbours 3 Cr at 1.95 Å, 1 Li at 1.96 Å
O ×2 at 0.6693 0.0000 0.9472; neighbours 2 Cr at 1.95 Å, 1 Li at 1.96 Å, 1 Fe at 1.97 Å
O ×2 at 0.9996 0.0000 0.6127; neighbours 3 Cr at 1.95 Å, 1 Li at 1.95 Å
O ×2 at 0.6756 0.5000 0.9545; neighbours 2 Fe at 1.90–2.06 Å, 2 Cr at 2.03 Å
O ×2 at 0.8323 0.5000 0.7984; neighbours 2 Fe at 1.89–2.06 Å, 2 Cr at 2.03 Å
O ×4 at 0.9108 0.2633 0.9553; neighbours 3 Fe at 1.89–2.06 Å, 1 Cr at 2.02 Å
Volume 423.5 Å³ per formula unit, formation energy −2120 kcal/mol